Polymorphs of NdAgSn (computed, from a machine-learned potential, ±7 meV/atom)

a) P-3m1, 75.1 Å³ per formula unit, relative energy 327 meV/atom; a = 4.825 Å, c = 7.446 Å
   Nd (0.000, 0.000, 0.765): 6 Ag at 3.22–3.36 Å, 6 Sn at 3.24–3.61 Å, 8 Nd at 3.50–4.83 Å
   Ag (0.667, 0.333, 0.018): 3 Ag at 2.80 Å, 6 Nd at 3.22–3.36 Å, 1 Sn at 3.27 Å
   Sn (0.333, 0.667, 0.543): 3 Sn at 2.86 Å, 6 Nd at 3.24–3.61 Å, 1 Ag at 3.27 Å
b) P6_3mc, 72.9 Å³ per formula unit, relative energy 0 meV/atom; a = 4.722 Å, c = 7.552 Å
   Nd (0.000, 0.000, 0.760): 6 Ag at 3.12–3.54 Å, 6 Sn at 3.19–3.46 Å, 8 Nd at 3.78–4.72 Å
   Ag (0.667, 0.333, 0.960): 4 Sn at 2.79–3.17 Å, 6 Nd at 3.12–3.54 Å
   Sn (0.333, 0.667, 0.041): 4 Ag at 2.79–3.17 Å, 6 Nd at 3.19–3.46 Å